Relaxed crystal structure (computed, machine-learned potential, ±0.05 eV per atom)

Pr2Fe14B
Space group P2_1/c (No. 14), 68 atoms in the conventional cell
Cell: a = 8.208 Å, b = 9.031 Å, c = 14.723 Å, β = 121.70 °
Pr ×4 at 0.7842 0.2169 0.5014; neighbours 16 Fe at 2.83–3.35 Å, 1 B at 2.91 Å, 3 Pr at 3.43–4.79 Å
Pr ×4 at 0.7770 0.7161 0.9754; neighbours 18 Fe at 2.42–4.24 Å, 1 B at 2.97 Å, 3 Pr at 3.43–4.79 Å
Fe ×4 at 0.8374 0.4775 0.1769; neighbours 11 Fe at 2.45–2.94 Å, 2 Pr at 2.96–3.49 Å
Fe ×4 at 0.4593 0.4903 0.8161; neighbours 10 Fe at 2.40–2.87 Å, 2 Pr at 3.17–3.23 Å
Fe ×4 at 0.9660 0.2938 0.7597; neighbours 12 Fe at 2.41–3.19 Å, 2 Pr at 3.32–3.35 Å
Fe ×4 at 0.8149 0.1458 0.8313; neighbours 11 Fe at 2.40–3.07 Å, 2 Pr at 2.92–3.29 Å
Fe ×4 at 0.6400 0.7301 0.1182; neighbours 1 B at 2.18 Å, 10 Fe at 2.40–3.04 Å, 2 Pr at 2.86–2.97 Å
Fe ×4 at 0.5335 0.7194 0.7442; neighbours 11 Fe at 2.37–3.27 Å, 2 Pr at 2.90–3.21 Å
Fe ×4 at 0.0328 0.9529 0.5894; neighbours 6 Fe at 2.27–3.01 Å, 4 Pr at 2.42–3.25 Å
Fe ×4 at 0.8459 0.8828 0.8223; neighbours 10 Fe at 2.40–3.00 Å, 2 Pr at 3.00–3.15 Å
Fe ×4 at 0.3878 0.7621 0.3757; neighbours 1 B at 2.15 Å, 10 Fe at 2.38–3.04 Å, 2 Pr at 2.73–2.83 Å
Fe ×4 at 0.3239 0.5937 0.2363; neighbours 10 Fe at 2.27–3.02 Å, 4 Pr at 3.32–4.24 Å
Fe ×4 at 0.8422 0.8760 0.2743; neighbours 10 Fe at 2.30–3.25 Å, 2 Pr at 3.22–3.38 Å
Fe ×4 at 0.5904 0.4914 0.3919; neighbours 2 B at 2.24–2.27 Å, 12 Fe at 2.37–3.27 Å, 2 Pr at 2.93–2.98 Å
Fe ×4 at 0.1976 0.4928 0.3858; neighbours 2 B at 2.27–2.36 Å, 12 Fe at 2.44–3.18 Å, 2 Pr at 3.06–3.17 Å
Fe ×2 at 0.0000 0.5000 0.5000; neighbours 8 Fe at 2.47–2.89 Å, 4 Pr at 3.06–3.12 Å
Fe ×2 at 0.5000 0.0000 0.5000; neighbours 8 Fe at 2.55–2.65 Å, 4 Pr at 3.04–3.16 Å
B ×4 at 0.5046 0.5958 0.4983; neighbours 1 B at 1.73 Å, 6 Fe at 2.15–2.36 Å, 2 Pr at 2.91–2.97 Å
Volume 232.1 Å³ per formula unit, formation energy 2.73 eV per formula unit

---

Relaxed crystal structures

### Pr2Fe14B
Space group P4_2/mnm (No. 136), 68 atoms in the conventional cell
Cell: a = 8.743 Å, c = 12.159 Å
Pr ×4 at 0.2300 0.7700 0.5000; neighbours 16 Fe at 3.05–3.27 Å, 2 B at 3.23 Å, 2 Pr at 3.77 Å
Pr ×4 at 0.8578 0.1422 0.0000; neighbours 1 B at 2.89 Å, 16 Fe at 3.06–3.37 Å, 3 Pr at 3.52–3.77 Å
Fe ×8 at 0.1819 0.8181 0.7458; neighbours 12 Fe at 2.62–2.76 Å, 2 Pr at 3.05–3.13 Å
Fe ×16 at 0.1401 0.5372 0.6759; neighbours 10 Fe at 2.38–2.65 Å, 2 Pr at 3.05–3.26 Å
Fe ×8 at 0.4018 0.5982 0.2952; neighbours 9 Fe at 2.38–2.76 Å, 3 Pr at 3.27 Å
Fe ×4 at 0.5000 0.0000 0.0000; neighbours 8 Fe at 2.49–2.57 Å, 4 Pr at 3.10–3.37 Å
Fe ×4 at 0.5000 0.5000 0.8849; neighbours 2 B at 2.08 Å, 9 Fe at 2.49–2.80 Å, 2 Pr at 3.17 Å
Fe ×16 at 0.7757 0.4325 0.8720; neighbours 1 B at 2.10 Å, 10 Fe at 2.44–3.11 Å, 2 Pr at 3.06 Å
B ×4 at 0.8760 0.8760 0.5000; neighbours 6 Fe at 2.08–2.10 Å, 3 Pr at 2.89–3.23 Å
Volume 232.4 Å³ per formula unit, formation energy -0.54 eV per formula unit

---

### PrFe4B4
Space group P4_2/n (No. 86), 18 atoms in the conventional cell, origin choice 2
Cell: a = 7.051 Å, c = 3.824 Å
Pr ×2 at 0.2500 0.2500 0.7500; neighbours 12 B at 2.78–3.34 Å, 12 Fe at 2.91–3.58 Å, 2 Pr at 3.82 Å
Fe ×8 at 0.3812 0.6365 0.6413; neighbours 5 B at 2.02–2.38 Å, 6 Fe at 2.45–2.77 Å, 3 Pr at 2.91–3.58 Å
B ×8 at 0.9159 0.0479 0.8566; neighbours 1 B at 1.75 Å, 5 Fe at 2.02–2.38 Å, 3 Pr at 2.78–3.34 Å
Volume 95.1 Å³ per formula unit, formation energy -3.26 eV per formula unit

---

### Pr7YFe56B4
Space group Amm2 (No. 38), 136 atoms in the conventional cell
Cell: a = 12.135 Å, b = 12.352 Å, c = 12.359 Å
Pr ×4 at 0.5000 0.3585 0.0010; neighbours 1 B at 2.89 Å, 16 Fe at 3.06–3.39 Å, 2 Pr at 3.50–3.78 Å, 1 Y at 3.78 Å
Pr ×2 at 0.0000 0.5000 0.6421; neighbours 1 B at 2.89 Å, 16 Fe at 3.06–3.37 Å, 3 Pr at 3.52–3.77 Å
Pr ×2 at 0.0000 0.5000 0.3577; neighbours 1 B at 2.89 Å, 16 Fe at 3.06–3.36 Å, 3 Pr at 3.52–3.77 Å
Pr ×2 at 0.5000 0.5000 0.7300; neighbours 16 Fe at 3.04–3.27 Å, 2 B at 3.23 Å, 2 Pr at 3.78 Å
Pr ×4 at 0.0000 0.7300 0.0000; neighbours 16 Fe at 3.05–3.27 Å, 2 B at 3.23 Å, 2 Pr at 3.77 Å
Y ×2 at 0.5000 0.5000 0.2721; neighbours 16 Fe at 3.01–3.27 Å, 2 B at 3.21 Å, 2 Pr at 3.78 Å
Fe ×4 at 0.7439 0.5000 0.3182; neighbours 12 Fe at 2.61–2.76 Å, 1 Y at 3.01 Å, 1 Pr at 3.15 Å
Fe ×4 at 0.7457 0.5000 0.6819; neighbours 12 Fe at 2.62–2.76 Å, 2 Pr at 3.04–3.13 Å
Fe ×8 at 0.2462 0.6819 0.9999; neighbours 12 Fe at 2.62–2.76 Å, 2 Pr at 3.05–3.12 Å
Fe ×8 at 0.6745 0.6604 0.1987; neighbours 10 Fe at 2.36–2.65 Å, 1 Y at 3.04 Å, 1 Pr at 3.24 Å
Fe ×8 at 0.6754 0.3384 0.8014; neighbours 10 Fe at 2.38–2.64 Å, 2 Pr at 3.05–3.27 Å
Fe ×8 at 0.1764 0.8017 0.8386; neighbours 10 Fe at 2.37–2.65 Å, 2 Pr at 3.06–3.26 Å
Fe ×8 at 0.1762 0.1989 0.1613; neighbours 10 Fe at 2.38–2.65 Å, 2 Pr at 3.05–3.27 Å
Fe ×4 at 0.7033 0.5000 0.0984; neighbours 9 Fe at 2.36–2.76 Å, 2 Pr at 3.25 Å, 1 Y at 3.27 Å
Fe ×4 at 0.7046 0.5000 0.9017; neighbours 9 Fe at 2.38–2.76 Å, 3 Pr at 3.27 Å
Fe ×8 at 0.2051 0.9018 0.9999; neighbours 9 Fe at 2.37–2.76 Å, 3 Pr at 3.27 Å
Fe ×8 at 0.6269 0.1709 0.8954; neighbours 1 B at 2.09 Å, 10 Fe at 2.44–3.08 Å, 1 Y at 3.03 Å, 1 Pr at 3.07 Å
Fe ×8 at 0.6280 0.8282 0.1041; neighbours 1 B at 2.10 Å, 10 Fe at 2.45–3.11 Å, 2 Pr at 3.06 Å
Fe ×8 at 0.1281 0.6042 0.8283; neighbours 1 B at 2.10 Å, 10 Fe at 2.44–3.11 Å, 2 Pr at 3.06 Å
Fe ×8 at 0.1287 0.3962 0.1716; neighbours 1 B at 2.11 Å, 10 Fe at 2.44–3.12 Å, 2 Pr at 3.06 Å
Fe ×4 at 0.6148 0.5000 0.4994; neighbours 2 B at 2.07 Å, 9 Fe at 2.48–2.79 Å, 1 Y at 3.14 Å, 1 Pr at 3.17 Å
Fe ×4 at 0.1155 0.5000 1.0000; neighbours 2 B at 2.08 Å, 9 Fe at 2.48–2.80 Å, 2 Pr at 3.17 Å
Fe ×4 at 0.5000 0.7488 0.2498; neighbours 8 Fe at 2.46–2.57 Å, 1 Y at 3.09 Å, 3 Pr at 3.11–3.39 Å
Fe ×4 at 0.0000 0.2503 0.2500; neighbours 8 Fe at 2.49–2.57 Å, 4 Pr at 3.10–3.37 Å
B ×4 at 0.5000 0.1242 0.0004; neighbours 6 Fe at 2.07–2.10 Å, 2 Pr at 2.89–3.23 Å, 1 Y at 3.21 Å
B ×2 at 0.0000 0.5000 0.8760; neighbours 6 Fe at 2.08–2.10 Å, 3 Pr at 2.89–3.23 Å
B ×2 at 0.0000 0.5000 0.1239; neighbours 6 Fe at 2.08–2.11 Å, 3 Pr at 2.89–3.23 Å
Volume 926.3 Å³ per formula unit, formation energy -2.58 eV per formula unit